# Crystal structure (calculated, from a machine-learned potential, ±0.03 eV per atom)

### CaMn8O16
Space group P2/c (No. 13), 50 atoms in the conventional cell
Cell: a = 9.188 Å, b = 5.710 Å, c = 13.211 Å, β = 131.09 °
Ca ×2 at 0.5000 0.0943 0.2500; neighbours 10 O at 2.65–2.89 Å
Mn ×4 at 0.0343 0.6248 0.1082; neighbours 6 O at 1.87–1.95 Å
Mn ×4 at 0.0264 0.1250 0.1047; neighbours 6 O at 1.86–1.93 Å
Mn ×4 at 0.6789 0.6248 0.5851; neighbours 6 O at 1.86–1.96 Å
Mn ×4 at 0.6797 0.1256 0.5885; neighbours 6 O at 1.87–1.93 Å
O ×4 at 0.0952 0.8743 0.3869; neighbours 3 Mn at 1.86–1.88 Å
O ×4 at 0.0950 0.3755 0.3876; neighbours 3 Mn at 1.86–1.88 Å
O ×4 at 0.2427 0.8742 0.7914; neighbours 3 Mn at 1.89–1.91 Å, 1 Ca at 2.76 Å
O ×4 at 0.2377 0.3764 0.7938; neighbours 3 Mn at 1.87–1.88 Å
O ×4 at 0.1490 0.6308 0.5858; neighbours 3 Mn at 1.91–1.93 Å, 1 Ca at 2.89 Å
O ×4 at 0.1552 0.1187 0.5892; neighbours 3 Mn at 1.92–1.95 Å, 1 Ca at 2.68 Å
O ×4 at 0.5663 0.1181 0.9553; neighbours 3 Mn at 1.92–1.96 Å, 1 Ca at 2.65 Å
O ×4 at 0.5663 0.6316 0.9576; neighbours 3 Mn at 1.91–1.94 Å, 1 Ca at 2.85 Å
Volume 261.2 Å³ per formula unit, formation energy -50.73 eV per formula unit